## Relaxed crystal structure (computed, ±1.2 kcal/mol per atom)

### CePtSi3
Space group I4mm (No. 107), 10 atoms in the conventional cell
Cell: a = 4.304 Å, c = 9.536 Å
Ce ×2 at 0.5000 0.5000 0.1015; neighbours 13 Si at 3.12–3.80 Å, 5 Pt at 3.34–3.36 Å, 4 Ce at 4.30 Å
Si ×4 at 0.0000 0.5000 0.3639; neighbours 2 Pt at 2.41 Å, 2 Si at 2.51 Å, 4 Ce at 3.12–3.30 Å
Si ×2 at 0.5000 0.5000 0.4999; neighbours 1 Pt at 2.39 Å, 4 Si at 2.51 Å, 5 Ce at 3.19–3.80 Å
Pt ×2 at 0.0000 0.0000 0.2509; neighbours 5 Si at 2.39 Å, 5 Ce at 3.34–3.36 Å
Volume 88.3 Å³ per formula unit, formation energy -96 kcal/mol

* * *

## Relaxed crystal structure (±5 kJ/mol per atom)

### Ce3Pt23Si11
Space group Fm-3m (No. 225), 296 atoms in the conventional cell
Cell: a = 16.830 Å
Ce ×24 at 0.2500 0.5000 0.7500
Si ×32 at 0.1654 0.1654 0.6654
Si ×24 at 0.0000 0.3290 0.0000
Si ×32 at 0.8936 0.3936 0.3936
Pt ×24 at 0.0000 0.3754 0.5000
Pt ×96 at 0.2479 0.0844 0.9156
Pt ×32 at 0.4172 0.4172 0.5828
Pt ×32 at 0.8084 0.3084 0.6916
Volume 595.9 Å³ per formula unit, formation energy -3085 kJ/mol